## Polymorphs of NaMg6BO8 (computed, ±10 kJ/mol)

1) Amm2, 148.4 Å³ per formula unit, energy above the lowest 37.1 kJ/mol
   Na: 6 O at 2.16–2.56 Å
   Mg: 6 O at 1.95–2.39 Å
   B: 4 O at 1.48–1.54 Å
   O: 0 to 1 B at 1.48–1.54 Å, 4 to 6 Mg at 1.95–2.39 Å, 0 to 2 Na at 2.16–2.56 Å

2) Cm, 152.3 Å³ per formula unit, energy above the lowest 0.0 kJ/mol
   Na: 6 O at 2.10–2.27 Å
   Mg: 6 O at 1.95–2.56 Å
   B: 3 O at 1.35–1.46 Å
   O: 2 to 6 Mg at 1.95–2.56 Å, 0 to 2 Na at 2.10–2.27 Å, 0 to 1 B at 1.35–1.46 Å

---

## Crystal structures (±0.03 eV/atom)

### Na2Nd2B2O7
Space group P2_1/c (No. 14), 52 atoms in the conventional cell
Cell: a = 10.734 Å, b = 6.389 Å, c = 10.384 Å, β = 117.83 °
Na ×4; neighbours 7 O at 2.35–3.05 Å
Na ×4; neighbours 6 O at 2.34–2.63 Å
Nd ×4; neighbours 8 O at 2.31–2.55 Å
Nd ×4; neighbours 9 O at 2.32–3.13 Å
B ×4; neighbours 3 O at 1.37–1.41 Å
B ×4; neighbours 3 O at 1.35–1.39 Å
O ×4; neighbours 1 B at 1.39 Å, 3 Nd at 2.46–2.64 Å, 1 Na at 2.51 Å
O ×4; neighbours 1 B at 1.38 Å, 3 Nd at 2.44–2.52 Å
O ×4; neighbours 1 B at 1.37 Å, 4 Na at 2.43–2.63 Å, 1 Nd at 2.49 Å
O ×4; neighbours 4 Nd at 2.31–2.37 Å
O ×4; neighbours 1 B at 1.41 Å, 4 Nd at 2.43–3.13 Å
O ×4; neighbours 1 B at 1.35 Å, 4 Na at 2.34–3.04 Å, 1 Nd at 2.52 Å
O ×4; neighbours 1 B at 1.37 Å, 4 Na at 2.38–3.05 Å, 1 Nd at 2.52 Å
Volume 157.4 Å³ per formula unit, formation energy -3.072 eV/atom

### Na3Nd9B8O27
Space group P-62m (No. 189), 47 atoms in the conventional cell
Cell: a = 8.717 Å, c = 8.413 Å
Na ×3; neighbours 6 O at 2.38–2.59 Å
Nd ×6; neighbours 9 O at 2.37–2.64 Å
Nd ×3; neighbours 8 O at 2.35–2.63 Å
B ×2; neighbours 3 O at 1.38 Å
B ×2; neighbours 3 O at 1.39 Å
B ×4; neighbours 3 O at 1.36 Å
O ×12; neighbours 1 B at 1.36 Å, 3 Nd at 2.38–2.61 Å
O ×6; neighbours 1 B at 1.39 Å, 2 Na at 2.43–2.59 Å, 2 Nd at 2.46 Å
O ×3; neighbours 4 Nd at 2.35 Å
O ×6; neighbours 1 B at 1.38 Å, 1 Na at 2.38 Å, 3 Nd at 2.63–2.64 Å
Volume 553.5 Å³ per formula unit, formation energy -3.290 eV/atom

### Na2Ni2B12O21
Space group C2/c (No. 15), 148 atoms in the conventional cell
Cell: a = 22.696 Å, b = 4.451 Å, c = 16.986 Å, β = 123.87 °
Na ×8; neighbours 7 O at 2.31–2.71 Å
Ni ×8; neighbours 6 O at 1.98–2.26 Å
B ×8; neighbours 3 O at 1.33–1.39 Å
B ×8; neighbours 4 O at 1.42–1.55 Å
B ×8; neighbours 3 O at 1.35–1.39 Å
B ×8; neighbours 3 O at 1.37 Å
B ×8; neighbours 4 O at 1.43–1.52 Å
B ×8; neighbours 3 O at 1.35–1.38 Å
O ×8; neighbours 2 B at 1.39–1.47 Å, 1 Ni at 2.26 Å, 1 Na at 2.48 Å
O ×8; neighbours 2 B at 1.37–1.55 Å, 1 Ni at 2.00 Å
O ×8; neighbours 2 B at 1.39–1.47 Å, 1 Ni at 2.21 Å, 1 Na at 2.58 Å
O ×8; neighbours 2 B at 1.37–1.38 Å, 1 Na at 2.65 Å
O ×8; neighbours 2 B at 1.35–1.47 Å, 1 Na at 2.31 Å
O ×8; neighbours 2 B at 1.36–1.47 Å, 1 Na at 2.36 Å
O ×8; neighbours 2 B at 1.37–1.39 Å, 1 Na at 2.71 Å
O ×8; neighbours 2 B at 1.35–1.43 Å
O ×4; neighbours 2 B at 1.42 Å
O ×8; neighbours 1 B at 1.33 Å, 2 Ni at 1.98 Å, 1 Na at 2.67 Å
O ×8; neighbours 2 B at 1.37–1.52 Å, 1 Ni at 2.04 Å
Volume 356.1 Å³ per formula unit, formation energy -2.562 eV/atom

---

## Polymorphs of Li2NiBO4 (±1.2 kcal/mol)

1) P2_1/c, 82.9 Å³ per formula unit, energy above the lowest 1.7 kcal/mol; a = 6.425 Å, b = 5.046 Å, c = 10.278 Å, β = 95.7 °
   Li (0.601, 0.146, 0.293): 4 O at 1.90–2.07 Å
   Li (0.719, 0.326, 0.071): 4 O at 1.90–1.98 Å
   Ni (0.001, 0.351, 0.349): 4 O at 1.79–1.89 Å
   B (0.695, 0.682, 0.437): 3 O at 1.34–1.41 Å
   O (0.546, 0.802, 0.357): 1 B at 1.34 Å, 3 Li at 1.90–1.92 Å
   O (0.747, 0.413, 0.421): 1 B at 1.41 Å, 1 Ni at 1.89 Å, 2 Li at 1.97–2.05 Å
   O (0.800, 0.680, 0.040): 1 B at 1.39 Å, 1 Ni at 1.84 Å, 1 Li at 1.90 Å
   O (0.887, 0.142, 0.215): 2 Ni at 1.79–1.82 Å, 2 Li at 1.98–2.07 Å

2) C222_1, 72.3 Å³ per formula unit, energy above the lowest 2.9 kcal/mol; a = 6.781 Å, b = 7.036 Å, c = 6.066 Å
   Li (0.820, 0.000, 0.500): 4 O at 1.96–1.99 Å
   Li (0.000, 0.693, 0.750): 4 O at 1.87–1.96 Å
   Ni (0.000, 0.687, 0.250): 4 O at 1.82–1.87 Å
   B (0.816, 0.000, 0.000): 4 O at 1.47–1.49 Å
   O (0.698, 0.006, 0.203): 1 B at 1.47 Å, 1 Ni at 1.87 Å, 2 Li at 1.96–1.99 Å
   O (0.949, 0.831, 0.008): 1 B at 1.49 Å, 1 Ni at 1.82 Å, 2 Li at 1.87–1.96 Å

3) Pna2_1, 70.3 Å³ per formula unit, energy above the lowest 0.0 kcal/mol; a = 9.958 Å, b = 6.032 Å, c = 4.681 Å
   Li (0.340, 0.008, 0.757): 4 O at 1.87–1.93 Å
   Li (0.575, 0.232, 0.754): 4 O at 1.93–2.04 Å
   Ni (0.161, 0.017, 0.260): 4 O at 1.83–1.86 Å
   B (0.908, 0.238, 0.265): 4 O at 1.48 Å
   O (0.845, 0.034, 0.153): 1 B at 1.48 Å, 1 Ni at 1.86 Å, 2 Li at 1.92–2.04 Å
   O (0.339, 0.058, 0.163): 1 B at 1.49 Å, 1 Ni at 1.85 Å, 2 Li at 1.93–1.99 Å
   O (0.551, 0.246, 0.172): 1 B at 1.49 Å, 1 Ni at 1.84 Å, 2 Li at 1.92–1.97 Å
   O (0.901, 0.232, 0.580): 1 B at 1.48 Å, 1 Ni at 1.83 Å, 2 Li at 1.87–1.93 Å

---

## XNi4B, X = Nd, Sm, Eu, Gd, Tb, Dy, Er, Tm and Lu, space group P6/mmm (No. 191) (±0.05 eV per atom)

- NdNi4B: a 5.027 Å, c 6.964 Å, formation energy -2.57 eV per formula unit
- SmNi4B: a 5.002 Å, c 6.946 Å, formation energy -2.66 eV per formula unit
- EuNi4B: a 5.016 Å, c 6.929 Å, formation energy -1.71 eV per formula unit
- GdNi4B: a 4.984 Å, c 6.944 Å, formation energy -2.70 eV per formula unit
- TbNi4B: a 4.967 Å, c 6.937 Å, formation energy -2.78 eV per formula unit
- DyNi4B: a 4.954 Å, c 6.932 Å, formation energy -2.82 eV per formula unit
- ErNi4B: a 4.935 Å, c 6.925 Å, formation energy -2.86 eV per formula unit
- TmNi4B: a 4.927 Å, c 6.919 Å, formation energy -2.86 eV per formula unit
- LuNi4B: a 4.911 Å, c 6.918 Å, formation energy -2.90 eV per formula unit

---

## Crystal structures (±0.7 kcal/mol per atom)

### Li3NiB2O6
Space group P2_1/c (No. 14), 48 atoms in the conventional cell
Cell: a = 5.160 Å, b = 8.580 Å, c = 10.289 Å, β = 117.57 °
Li ×4; neighbours 4 O at 1.86–2.25 Å
Li ×4; neighbours 5 O at 1.96–2.12 Å
Li ×4; neighbours 5 O at 1.96–2.25 Å
Ni ×4; neighbours 6 O at 1.87–2.36 Å
B ×4; neighbours 3 O at 1.36–1.39 Å
B ×4; neighbours 3 O at 1.35–1.41 Å
O ×4; neighbours 1 B at 1.39 Å, 1 Ni at 1.89 Å, 2 Li at 1.96–2.01 Å
O ×4; neighbours 1 B at 1.37 Å, 1 Ni at 1.88 Å, 2 Li at 2.02–2.06 Å
O ×4; neighbours 1 B at 1.36 Å, 4 Li at 1.96–2.25 Å, 1 Ni at 2.36 Å
O ×4; neighbours 1 B at 1.35 Å, 2 Li at 1.93–2.10 Å, 1 Ni at 2.00 Å
O ×4; neighbours 1 B at 1.41 Å, 1 Ni at 1.89 Å, 2 Li at 1.97 Å
O ×4; neighbours 1 B at 1.39 Å, 2 Li at 1.86–2.12 Å, 1 Ni at 1.87 Å
Volume 100.9 Å³ per formula unit, formation energy −622 kcal/mol

---

### Li2NiBO4
Space group P2_1/c (No. 14), 32 atoms in the conventional cell
Cell: a = 6.425 Å, b = 5.046 Å, c = 10.278 Å, β = 95.65 °
Li ×4; neighbours 4 O at 1.90–2.07 Å
Li ×4; neighbours 4 O at 1.90–1.98 Å
Ni ×4; neighbours 4 O at 1.79–1.89 Å
B ×4; neighbours 3 O at 1.34–1.41 Å
O ×4; neighbours 1 B at 1.34 Å, 3 Li at 1.90–1.92 Å
O ×4; neighbours 1 B at 1.41 Å, 1 Ni at 1.89 Å, 2 Li at 1.97–2.05 Å
O ×4; neighbours 1 B at 1.39 Å, 1 Ni at 1.84 Å, 1 Li at 1.90 Å
O ×4; neighbours 2 Ni at 1.79–1.82 Å, 2 Li at 1.98–2.07 Å
Volume 82.9 Å³ per formula unit, formation energy −366 kcal/mol

---

### Li2NiBO4
Space group Pna2_1 (No. 33), 32 atoms in the conventional cell
Cell: a = 9.958 Å, b = 6.032 Å, c = 4.681 Å
Li ×4; neighbours 4 O at 1.87–1.93 Å
Li ×4; neighbours 4 O at 1.93–2.04 Å
Ni ×4; neighbours 4 O at 1.83–1.86 Å
B ×4; neighbours 4 O at 1.48 Å
O ×4; neighbours 1 B at 1.48 Å, 1 Ni at 1.86 Å, 2 Li at 1.92–2.04 Å
O ×4; neighbours 1 B at 1.49 Å, 1 Ni at 1.85 Å, 2 Li at 1.93–1.99 Å
O ×4; neighbours 1 B at 1.49 Å, 1 Ni at 1.84 Å, 2 Li at 1.92–1.97 Å
O ×4; neighbours 1 B at 1.48 Å, 1 Ni at 1.83 Å, 2 Li at 1.87–1.93 Å
Volume 70.3 Å³ per formula unit, formation energy −368 kcal/mol

---

## Crystal structures (±6 kJ/mol per atom)

NiH36B12O12
Space group F4_132 (No. 210), 488 atoms in the conventional cell
Cell: a = 19.792 Å
Ni ×8
B ×96
H ×96
H ×96
H ×96
O ×48
O ×48
Volume 969.1 Å³ per formula unit, formation energy -1161 kJ/mol

---

UCu2Ge2
Space group I4/mmm (No. 139), 10 atoms in the conventional cell
Cell: a = 4.029 Å, c = 10.261 Å
U ×2; neighbours 10 Ge at 3.10–3.90 Å, 8 Cu at 3.26 Å, 4 U at 4.03 Å
Cu ×4; neighbours 4 Ge at 2.42 Å, 4 Cu at 2.85 Å, 4 U at 3.26 Å
Ge ×4; neighbours 4 Cu at 2.42 Å, 1 Ge at 2.46 Å, 5 U at 3.10–3.90 Å
Volume 83.3 Å³ per formula unit, formation energy -185 kJ/mol

---

Mg44Rh7
Space group F-43m (No. 216), 408 atoms in the conventional cell
Cell: a = 20.034 Å
Mg ×48
Mg ×48
Mg ×16
Mg ×24
Mg ×24
Mg ×48
Mg ×48
Mg ×48
Mg ×16
Mg ×16
Mg ×16
Rh ×24
Rh ×16
Rh ×16
Volume 1005.1 Å³ per formula unit, formation energy -950 kJ/mol

---

Fe3Ge2
Space group P-6m2 (No. 187), 5 atoms in the conventional cell
Cell: a = 3.996 Å, c = 4.919 Å
Fe ×2; neighbours 5 Fe at 2.42–2.62 Å, 6 Ge at 2.60–2.62 Å
Fe ×1; neighbours 5 Ge at 2.31–2.46 Å, 6 Fe at 2.62 Å
Ge ×1; neighbours 8 Fe at 2.46–2.60 Å
Ge ×1; neighbours 9 Fe at 2.31–2.62 Å
Volume 68.0 Å³ per formula unit, formation energy -12 kJ/mol

---

Na2ZnZr3P4S2O24
Space group P1 (No. 1), 108 atoms in the conventional cell
Cell: a = 8.764 Å, b = 8.767 Å, c = 22.416 Å, α = 90.02 °, β = 90.04 °, γ = 119.94 °
Na: neighbours 6 O at 2.31–2.80 Å
Zr: neighbours 6 O at 1.97–2.21 Å
Zn: neighbours 5 to 6 O at 1.95–2.29 Å
P: neighbours 4 O at 1.48–1.55 Å
S: neighbours 4 O at 1.43–1.52 Å
O: neighbours 0 to 1 S at 1.43–1.52 Å, 0 to 1 Zr at 1.97–2.21 Å, 0 to 1 P at 1.48–1.55 Å, 0 to 1 Zn at 1.95–2.29 Å, 0 to 1 Na at 2.31–2.80 Å
Volume 497.5 Å³ per formula unit, formation energy -9203 kJ/mol

---

Ge2N2O
Space group P1 (No. 1), 20 atoms in the conventional cell
Cell: a = 5.391 Å, b = 5.527 Å, c = 10.335 Å, α = 90.16 °, β = 104.70 °, γ = 117.13 °
Ge ×1; neighbours 2 O at 1.75–1.84 Å, 2 N at 1.80 Å
Ge ×1; neighbours 3 N at 1.75–1.82 Å, 1 O at 1.91 Å
Ge ×1; neighbours 1 O at 1.77 Å, 3 N at 1.83 Å
Ge ×1; neighbours 1 O at 1.76 Å, 3 N at 1.81 Å
Ge ×1; neighbours 1 O at 1.76 Å, 3 N at 1.84 Å
Ge ×1; neighbours 1 O at 1.77 Å, 3 N at 1.81–1.83 Å
Ge ×1; neighbours 3 N at 1.75–1.85 Å, 1 O at 1.97 Å
Ge ×1; neighbours 1 O at 1.77 Å, 3 N at 1.81–1.84 Å
N ×1; neighbours 3 Ge at 1.82–1.84 Å
N ×1; neighbours 3 Ge at 1.82–1.84 Å
N ×1; neighbours 3 Ge at 1.81 Å
N ×1; neighbours 3 Ge at 1.83–1.84 Å
N ×1; neighbours 3 Ge at 1.80 Å
N ×1; neighbours 2 Ge at 1.75 Å
N ×1; neighbours 3 Ge at 1.84 Å
N ×1; neighbours 3 Ge at 1.81–1.83 Å
O ×1; neighbours 3 Ge at 1.84–1.97 Å
O ×1; neighbours 2 Ge at 1.77 Å
O ×1; neighbours 2 Ge at 1.76 Å
O ×1; neighbours 2 Ge at 1.75 Å
Volume 65.6 Å³ per formula unit, formation energy -284 kJ/mol

---

RbK2BiBr6
Space group Fm-3m (No. 225), 40 atoms in the conventional cell
Cell: a = 11.905 Å
K ×8; neighbours 12 Br at 4.21 Å
Rb ×4; neighbours 6 Br at 3.14 Å
Bi ×4; neighbours 6 Br at 2.81 Å
Br ×24; neighbours 1 Bi at 2.81 Å, 1 Rb at 3.14 Å, 4 K at 4.21 Å
Volume 421.8 Å³ per formula unit, formation energy -1306 kJ/mol

---

Be2NiN2O6F8
Space group P2_1/c (No. 14), 38 atoms in the conventional cell
Cell: a = 5.509 Å, b = 13.614 Å, c = 6.634 Å, β = 92.31 °
Be ×4; neighbours 4 F at 1.50–1.62 Å
Ni ×2; neighbours 4 O at 1.75–1.92 Å, 2 F at 1.94 Å
N ×4; neighbours 1 O at 1.07 Å
O ×4; neighbours 1 Ni at 1.75 Å
O ×4; neighbours 1 Ni at 1.92 Å
O ×4; neighbours 1 N at 1.07 Å
F ×4; neighbours 1 Be at 1.54 Å
F ×4; neighbours 1 Be at 1.62 Å, 1 Ni at 1.94 Å
F ×4; neighbours 1 Be at 1.56 Å
F ×4; neighbours 1 Be at 1.50 Å
Volume 248.6 Å³ per formula unit, formation energy -1898 kJ/mol